## Crystal structures (computed, ±1.2 kcal/mol per atom)

### FeB4
Space group Pnnm (No. 58), 10 atoms in the conventional cell
Cell: a = 4.529 Å, b = 5.272 Å, c = 3.003 Å
Fe ×2 at 0.0000 0.0000 0.5000; neighbours 12 B at 1.99–2.25 Å, 2 Fe at 3.00 Å
B ×4 at 0.6611 0.8740 0.0000; neighbours 5 B at 1.70–1.97 Å, 3 Fe at 2.10–2.25 Å
B ×4 at 0.2514 0.8122 0.0000; neighbours 4 B at 1.70–1.88 Å, 3 Fe at 1.99–2.13 Å
Volume 35.9 Å³ per formula unit, formation energy -10 kcal/mol

### GaFe2BO5
Space group Pbam (No. 55), 36 atoms in the conventional cell
Cell: a = 9.526 Å, b = 12.224 Å, c = 2.986 Å
Ga ×4 at 0.7405 0.3836 0.5000; neighbours 6 O at 1.96–2.06 Å
Fe ×4 at 0.4950 0.2243 0.0000; neighbours 6 O at 1.97–2.20 Å
Fe ×2 at 0.5000 0.5000 0.0000; neighbours 6 O at 2.03–2.19 Å
Fe ×2 at 0.0000 0.5000 0.5000; neighbours 6 O at 2.03–2.17 Å
B ×4 at 0.7634 0.1362 0.5000; neighbours 3 O at 1.37 Å
O ×4 at 0.8394 0.0398 0.5000; neighbours 1 B at 1.38 Å, 1 Ga at 2.06 Å, 2 Fe at 2.19 Å
O ×4 at 0.6107 0.3579 0.0000; neighbours 2 Ga at 1.96 Å, 2 Fe at 1.97–2.03 Å
O ×4 at 0.6197 0.1372 0.5000; neighbours 1 B at 1.37 Å, 3 Fe at 2.03–2.18 Å
O ×4 at 0.8747 0.4159 0.0000; neighbours 2 Ga at 2.00 Å, 3 Fe at 2.06–2.17 Å
O ×4 at 0.8345 0.2347 0.5000; neighbours 1 B at 1.38 Å, 1 Ga at 2.03 Å, 2 Fe at 2.20 Å
Volume 86.9 Å³ per formula unit, formation energy -427 kcal/mol

### GdFe4B
Space group P6/mmm (No. 191), 12 atoms in the conventional cell
Cell: a = 5.094 Å, c = 7.056 Å
Gd ×1 at 0.0000 0.0000 0.0000; neighbours 18 Fe at 2.94–3.25 Å, 2 Gd at 3.53 Å
Gd ×1 at 0.0000 0.0000 0.5000; neighbours 6 B at 2.94 Å, 12 Fe at 2.96 Å, 2 Gd at 3.53 Å
Fe ×2 at 0.3333 0.6667 0.0000; neighbours 9 Fe at 2.50–2.94 Å, 3 Gd at 2.94 Å
Fe ×6 at 0.5000 0.0000 0.7139; neighbours 2 B at 2.11 Å, 7 Fe at 2.50–3.02 Å, 4 Gd at 2.96–3.25 Å
B ×2 at 0.3333 0.6667 0.5000; neighbours 6 Fe at 2.11 Å, 3 Gd at 2.94 Å
Volume 79.3 Å³ per formula unit, formation energy -22 kcal/mol

### Gd5Fe2B6
Space group R-3m (No. 166), 39 atoms in the conventional cell
Cell: a = 5.417 Å, c = 23.393 Å
Gd ×3 at 0.0000 0.0000 0.0000; neighbours 2 Fe at 2.74 Å, 12 Gd at 3.67 Å
Gd ×6 at 0.0000 0.0000 0.7490; neighbours 6 B at 2.68 Å, 4 Fe at 3.13–3.23 Å, 7 Gd at 3.13–3.87 Å
Gd ×6 at 0.6667 0.3333 0.9171; neighbours 6 B at 2.66 Å, 8 Gd at 3.13–3.92 Å, 3 Fe at 3.23 Å
Fe ×6 at 0.0000 0.0000 0.8827; neighbours 6 B at 2.15 Å, 8 Gd at 2.74–3.23 Å
B ×18 at 0.9987 0.3333 0.8333; neighbours 3 B at 1.80–1.82 Å, 2 Fe at 2.15 Å, 4 Gd at 2.66–2.68 Å
Volume 198.2 Å³ per formula unit, formation energy -135 kcal/mol

### GdFeB4
Space group Pbam (No. 55), 24 atoms in the conventional cell
Cell: a = 5.914 Å, b = 11.443 Å, c = 3.409 Å
Gd ×4 at 0.1260 0.6504 0.0000; neighbours 14 B at 2.60–2.72 Å, 4 Fe at 3.00–3.08 Å, 5 Gd at 3.41–3.75 Å
Fe ×4 at 0.1322 0.9124 0.0000; neighbours 10 B at 2.21–2.29 Å, 3 Fe at 2.54–3.41 Å, 4 Gd at 3.00–3.08 Å
B ×4 at 0.3599 0.9679 0.5000; neighbours 3 B at 1.72–1.81 Å, 2 Fe at 2.26 Å, 4 Gd at 2.69 Å
B ×4 at 0.4756 0.6896 0.5000; neighbours 3 B at 1.73–1.86 Å, 2 Fe at 2.26 Å, 4 Gd at 2.65–2.72 Å
B ×4 at 0.2808 0.8167 0.5000; neighbours 3 B at 1.79–1.86 Å, 2 Fe at 2.21 Å, 4 Gd at 2.69–2.71 Å
B ×4 at 0.3890 0.5456 0.5000; neighbours 3 B at 1.68–1.73 Å, 4 Fe at 2.28 Å, 2 Gd at 2.60 Å
Volume 57.7 Å³ per formula unit, formation energy -82 kcal/mol

### Gd2Fe7B7
Space group Pccn (No. 56), 128 atoms in the conventional cell
Cell: a = 6.994 Å, b = 6.995 Å, c = 27.140 Å
Gd ×4 at 0.7500 0.2500 0.6573; neighbours 10 B at 2.68–3.22 Å, 14 Fe at 2.87–4.12 Å, 2 Gd at 3.35–3.41 Å
Gd ×4 at 0.7500 0.2500 0.9054; neighbours 10 B at 2.71–3.12 Å, 12 Fe at 2.87–3.92 Å, 2 Gd at 3.38–3.43 Å
Gd ×4 at 0.7500 0.2500 0.5316; neighbours 10 B at 2.74–3.30 Å, 12 Fe at 2.87–3.71 Å, 2 Gd at 3.41 Å
Gd ×4 at 0.7500 0.2500 0.7807; neighbours 10 B at 2.67–3.47 Å, 12 Fe at 2.87–3.83 Å, 2 Gd at 3.35–3.38 Å
Fe ×8 at 0.3654 0.1188 0.7672; neighbours 5 B at 2.03–2.30 Å, 6 Fe at 2.45–2.71 Å, 4 Gd at 2.87–4.12 Å
Fe ×8 at 0.8663 0.6215 0.9491; neighbours 5 B at 2.02–2.29 Å, 6 Fe at 2.42–2.74 Å, 4 Gd at 2.88–4.04 Å
Fe ×8 at 0.3630 0.3852 0.4089; neighbours 5 B at 2.02–2.42 Å, 6 Fe at 2.46–2.74 Å, 3 Gd at 2.87–3.22 Å
Fe ×8 at 0.8848 0.8633 0.1617; neighbours 5 B at 2.03–2.39 Å, 6 Fe at 2.46–2.73 Å, 3 Gd at 2.87–3.23 Å
Fe ×8 at 0.3827 0.1361 0.4796; neighbours 5 B at 2.02–2.37 Å, 6 Fe at 2.45–2.75 Å, 3 Gd at 2.87–3.36 Å
Fe ×8 at 0.6263 0.8705 0.3771; neighbours 5 B at 2.02–2.19 Å, 6 Fe at 2.42–2.73 Å, 4 Gd at 2.90–3.83 Å
Fe ×8 at 0.8760 0.6309 0.8048; neighbours 5 B at 2.03–2.18 Å, 6 Fe at 2.43–2.71 Å, 4 Gd at 2.88–3.92 Å
B ×8 at 0.4357 0.0783 0.1223; neighbours 1 B at 1.74 Å, 5 Fe at 2.02–2.19 Å, 2 Gd at 2.68–2.74 Å
B ×8 at 0.9217 0.5576 0.7334; neighbours 1 B at 1.74 Å, 5 Fe at 2.03–2.30 Å, 3 Gd at 2.69–3.22 Å
B ×8 at 0.4529 0.0818 0.8379; neighbours 1 B at 1.74 Å, 5 Fe at 2.03–2.39 Å, 3 Gd at 2.72–3.01 Å
B ×8 at 0.5821 0.9450 0.4495; neighbours 1 B at 1.75 Å, 5 Fe at 2.02–2.29 Å, 3 Gd at 2.71–3.30 Å
B ×8 at 0.5699 0.9272 0.3055; neighbours 1 B at 1.74 Å, 5 Fe at 2.02–2.18 Å, 3 Gd at 2.67–3.47 Å
B ×8 at 0.9163 0.5438 0.5913; neighbours 1 B at 1.75 Å, 5 Fe at 2.02–2.42 Å, 3 Gd at 2.75–2.96 Å
B ×8 at 0.0473 0.0837 0.4794; neighbours 1 B at 1.75 Å, 5 Fe at 2.02–2.37 Å, 3 Gd at 2.75–3.12 Å
Volume 166.0 Å³ per formula unit, formation energy -147 kcal/mol

---

## Crystal structures (±0.05 eV per atom)

### KFeHBP2O9
Space group P2_1/c (No. 14), 60 atoms in the conventional cell
Cell: a = 9.365 Å, b = 8.036 Å, c = 9.562 Å, β = 101.02 °
K ×4; neighbours 11 O at 2.73–3.53 Å
Fe ×4; neighbours 6 O at 1.95–2.13 Å
B ×4; neighbours 4 O at 1.45–1.48 Å
P ×4; neighbours 4 O at 1.51–1.57 Å
P ×4; neighbours 4 O at 1.51–1.55 Å
H ×4; neighbours 1 O at 0.96 Å
O ×4; neighbours 1 P at 1.51 Å, 1 Fe at 1.98 Å, 1 K at 2.88 Å
O ×4; neighbours 1 B at 1.46 Å, 1 P at 1.55 Å
O ×4; neighbours 1 P at 1.51 Å, 1 Fe at 2.01 Å, 1 K at 3.06 Å
O ×4; neighbours 1 B at 1.45 Å, 1 P at 1.55 Å, 1 K at 2.76 Å
O ×4; neighbours 1 P at 1.52 Å, 1 Fe at 1.98 Å, 2 K at 3.48–3.53 Å
O ×4; neighbours 1 P at 1.51 Å, 1 Fe at 1.95 Å, 1 K at 2.73 Å
O ×4; neighbours 1 P at 1.53 Å, 1 Fe at 1.95 Å, 2 K at 2.78–3.09 Å
O ×4; neighbours 1 B at 1.46 Å, 1 P at 1.57 Å, 2 K at 2.91–3.40 Å
O ×4; neighbours 1 H at 0.96 Å, 1 B at 1.48 Å, 1 Fe at 2.13 Å, 1 K at 3.10 Å
Volume 176.6 Å³ per formula unit, formation energy -35.37 eV per formula unit

### NaFe9H3B3Si6O31
Space group Cm (No. 8), 106 atoms in the conventional cell
Cell: a = 10.610 Å, b = 16.287 Å, c = 7.443 Å, β = 118.10 °
Na ×2; neighbours 9 O at 2.51–2.92 Å
Fe ×4; neighbours 6 O at 1.95–2.08 Å
Fe ×4; neighbours 6 O at 2.03–2.13 Å
Fe ×4; neighbours 6 O at 1.94–2.06 Å
Fe ×4; neighbours 6 O at 1.95–2.08 Å
Fe ×2; neighbours 6 O at 1.93–2.13 Å
Si ×4; neighbours 4 O at 1.61–1.64 Å
Si ×4; neighbours 4 O at 1.60–1.64 Å
Si ×4; neighbours 4 O at 1.60–1.64 Å
B ×4; neighbours 3 O at 1.36–1.39 Å
B ×2; neighbours 3 O at 1.37–1.38 Å
H ×4; neighbours 1 O at 0.97 Å
H ×2; neighbours 1 O at 0.97 Å
O ×4; neighbours 1 H at 0.97 Å, 3 Fe at 2.06–2.13 Å
O ×2; neighbours 1 H at 0.97 Å, 3 Fe at 2.08–2.13 Å
O ×4; neighbours 1 B at 1.36 Å, 2 Fe at 1.95–2.03 Å
O ×4; neighbours 1 B at 1.36 Å, 2 Fe at 1.94–2.08 Å
O ×4; neighbours 1 B at 1.37 Å, 2 Fe at 1.98–2.02 Å
O ×4; neighbours 1 Si at 1.61 Å, 2 Fe at 1.98–2.07 Å
O ×4; neighbours 1 Si at 1.62 Å, 2 Fe at 2.01–2.03 Å
O ×4; neighbours 1 Si at 1.62 Å, 2 Fe at 2.00–2.05 Å
O ×4; neighbours 2 Si at 1.64 Å, 1 Na at 2.76 Å
O ×2; neighbours 2 Si at 1.64 Å, 1 Na at 2.80 Å
O ×4; neighbours 1 Si at 1.60 Å, 2 Fe at 1.96–2.12 Å
O ×4; neighbours 1 Si at 1.60 Å, 2 Fe at 1.99–2.05 Å
O ×4; neighbours 1 Si at 1.61 Å, 2 Fe at 2.01 Å
O ×4; neighbours 2 Si at 1.63 Å, 1 Na at 2.92 Å
O ×2; neighbours 2 Si at 1.63 Å, 1 Na at 2.74 Å
O ×2; neighbours 3 Fe at 1.93 Å
O ×4; neighbours 1 B at 1.39 Å, 2 Fe at 2.05 Å, 1 Na at 2.51 Å
O ×2; neighbours 1 B at 1.38 Å, 2 Fe at 2.06 Å, 1 Na at 2.56 Å
Volume 567.3 Å³ per formula unit, formation energy -123.10 eV per formula unit

### Fe3HB11O20
Space group Pmn2_1 (No. 31), 140 atoms in the conventional cell
Cell: a = 7.680 Å, b = 8.158 Å, c = 17.531 Å
Fe ×2; neighbours 6 O at 2.09–2.21 Å
Fe ×2; neighbours 5 O at 2.02–2.42 Å
Fe ×2; neighbours 6 O at 2.13–2.52 Å
Fe ×2; neighbours 6 O at 2.00–2.20 Å
Fe ×2; neighbours 6 O at 2.08–2.14 Å
Fe ×2; neighbours 5 O at 1.96–2.46 Å
B ×4; neighbours 4 O at 1.44–1.52 Å
B ×4; neighbours 4 O at 1.46–1.51 Å
B ×4; neighbours 4 O at 1.44–1.57 Å
B ×4; neighbours 4 O at 1.43–1.56 Å
B ×4; neighbours 4 O at 1.43–1.49 Å
B ×4; neighbours 4 O at 1.43–1.50 Å
B ×4; neighbours 4 O at 1.44–1.54 Å
B ×4; neighbours 4 O at 1.42–1.61 Å
B ×4; neighbours 4 O at 1.44–1.53 Å
B ×4; neighbours 4 O at 1.40–1.53 Å
B ×4; neighbours 4 O at 1.40–1.65 Å
H ×4; neighbours 1 O at 0.98 Å
O ×4; neighbours 2 B at 1.44 Å, 1 Fe at 2.09 Å
O ×4; neighbours 2 B at 1.40–1.51 Å, 1 Fe at 2.05 Å
O ×4; neighbours 2 B at 1.44 Å, 1 Fe at 2.13 Å
O ×2; neighbours 2 B at 1.43 Å, 1 Fe at 2.23 Å
O ×2; neighbours 2 B at 1.45 Å, 1 Fe at 2.06 Å
O ×2; neighbours 2 B at 1.49 Å, 2 Fe at 2.15–2.42 Å
O ×2; neighbours 2 B at 1.44 Å, 1 Fe at 2.02 Å
O ×4; neighbours 2 B at 1.42–1.44 Å, 1 Fe at 2.21 Å
O ×2; neighbours 2 B at 1.44 Å, 1 Fe at 1.96 Å
O ×4; neighbours 2 B at 1.44–1.46 Å, 1 Fe at 2.08 Å
O ×2; neighbours 2 B at 1.44 Å, 1 Fe at 2.08 Å
O ×4; neighbours 2 B at 1.43 Å, 1 Fe at 2.12 Å
O ×2; neighbours 2 B at 1.46 Å, 1 Fe at 2.18 Å
O ×4; neighbours 2 B at 1.45 Å, 1 Fe at 2.13 Å
O ×4; neighbours 2 B at 1.46 Å, 1 Fe at 2.05 Å
O ×4; neighbours 3 B at 1.51–1.65 Å, 1 Fe at 2.18 Å
O ×2; neighbours 2 B at 1.45 Å, 1 Fe at 2.00 Å
O ×4; neighbours 2 B at 1.43–1.45 Å, 1 Fe at 2.03 Å
O ×4; neighbours 3 B at 1.46–1.52 Å
O ×4; neighbours 3 B at 1.49–1.56 Å
O ×4; neighbours 3 B at 1.48–1.53 Å
O ×4; neighbours 3 B at 1.50–1.57 Å
O ×2; neighbours 2 B at 1.43 Å, 1 Fe at 2.46 Å
O ×2; neighbours 2 B at 1.46 Å, 2 Fe at 2.20–2.52 Å
O ×2; neighbours 2 H at 0.98 Å, 2 Fe at 2.14–2.18 Å
O ×2; neighbours 2 B at 1.40 Å
Volume 274.6 Å³ per formula unit, formation energy -86.16 eV per formula unit

### FeH2BPO6
Space group P3_221 (No. 154), 66 atoms in the conventional cell
Cell: a = 7.460 Å, c = 12.782 Å
Fe ×3; neighbours 6 O at 2.08–2.16 Å
Fe ×3; neighbours 6 O at 2.09–2.16 Å
B ×6; neighbours 4 O at 1.45–1.50 Å
P ×6; neighbours 4 O at 1.51–1.55 Å
H ×6; neighbours 1 O at 0.97 Å
H ×6; neighbours 1 O at 0.97 Å
O ×6; neighbours 1 H at 0.97 Å, 1 B at 1.45 Å, 1 Fe at 2.09 Å
O ×6; neighbours 1 H at 0.97 Å, 1 B at 1.45 Å, 1 Fe at 2.08 Å
O ×6; neighbours 1 P at 1.51 Å, 2 Fe at 2.14–2.16 Å
O ×6; neighbours 1 B at 1.48 Å, 1 P at 1.55 Å
O ×6; neighbours 1 B at 1.50 Å, 1 P at 1.55 Å
O ×6; neighbours 1 P at 1.51 Å, 2 Fe at 2.10–2.16 Å
Volume 102.7 Å³ per formula unit, formation energy -22.66 eV per formula unit